# Crystal structures (calculated, from a machine-learned potential, ±0.7 kcal/mol per atom)

AgZnAsO5
Space group Pnma (No. 62), 32 atoms in the conventional cell
Cell: a = 7.750 Å, b = 6.162 Å, c = 8.984 Å
Zn ×4 at 0.4457 0.7500 0.3118; neighbours 4 O at 1.91–2.13 Å
Ag ×4 at 0.5000 0.0000 0.0000; neighbours 6 O at 2.01–2.53 Å
As ×4 at 0.8595 0.2500 0.1426; neighbours 4 O at 1.65–1.74 Å
O ×4 at 0.6656 0.2500 0.0444; neighbours 1 As at 1.74 Å, 2 Ag at 2.04 Å
O ×4 at 0.0208 0.2500 0.0225; neighbours 1 As at 1.65 Å, 1 Zn at 1.91 Å
O ×8 at 0.8524 0.4707 0.2495; neighbours 1 As at 1.67 Å, 1 Zn at 1.95 Å, 1 Ag at 2.53 Å
O ×4 at 0.5999 0.7500 0.1151; neighbours 2 Ag at 2.01 Å, 1 Zn at 2.13 Å
Volume 107.3 Å³ per formula unit, formation energy −188 kcal/mol

---

MgMn6O11F
Space group P1 (No. 1), 19 atoms in the conventional cell
Cell: a = 2.866 Å, b = 6.232 Å, c = 11.371 Å, α = 76.64 °, β = 88.05 °, γ = 89.78 °
Mg ×1 at 0.9550 0.8338 0.8304; neighbours 2 F at 1.99–2.01 Å, 4 O at 2.04–2.07 Å
Mn ×1 at 0.0340 0.9408 0.0601; neighbours 4 O at 1.79–2.00 Å, 2 F at 2.13–2.53 Å
Mn ×1 at 0.5312 0.8344 0.3393; neighbours 6 O at 1.86–1.96 Å
Mn ×1 at 0.4922 0.4407 0.0455; neighbours 5 O at 1.89–1.98 Å
Mn ×1 at 0.9855 0.7286 0.6236; neighbours 6 O at 1.84–1.99 Å
Mn ×1 at 0.0181 0.3371 0.3337; neighbours 6 O at 1.87–1.92 Å
Mn ×1 at 0.4847 0.2397 0.6183; neighbours 5 O at 1.88–1.96 Å
O ×1 at 0.5533 0.8775 0.1673; neighbours 3 Mn at 1.79–1.94 Å
O ×1 at 0.9967 0.2494 0.0310; neighbours 3 Mn at 1.88–1.90 Å
O ×1 at 0.0267 0.0322 0.3283; neighbours 3 Mn at 1.87–1.92 Å
O ×1 at 0.9911 0.6585 0.0056; neighbours 3 Mn at 1.94–2.00 Å, 1 Mg at 2.04 Å
O ×1 at 0.9827 0.4299 0.6307; neighbours 3 Mn at 1.84–1.89 Å
O ×1 at 0.5007 0.7907 0.5159; neighbours 3 Mn at 1.86–1.96 Å
O ×1 at 0.5266 0.3941 0.2236; neighbours 3 Mn at 1.87–1.98 Å
O ×1 at 0.5033 0.2802 0.4420; neighbours 3 Mn at 1.87–1.96 Å
O ×1 at 0.4712 0.6860 0.7452; neighbours 2 Mn at 1.96 Å, 2 Mg at 2.06 Å
O ×1 at 0.9802 0.0280 0.6572; neighbours 3 Mn at 1.93–1.99 Å, 1 Mg at 2.06 Å
O ×1 at 0.0260 0.6365 0.3505; neighbours 3 Mn at 1.86–1.92 Å
F ×1 at 0.4408 0.9986 0.8956; neighbours 2 Mg at 1.99–2.01 Å, 2 Mn at 2.13–2.53 Å
Volume 197.5 Å³ per formula unit, formation energy −898 kcal/mol

---

LiFeF3
Space group Pccn (No. 56), 40 atoms in the conventional cell
Cell: a = 4.815 Å, b = 8.476 Å, c = 10.373 Å
Li ×8 at 0.9938 0.7809 0.6034; neighbours 6 F at 1.87–2.30 Å
Fe ×8 at 0.9951 0.9130 0.8620; neighbours 6 F at 2.03–2.09 Å
F ×8 at 0.2347 0.9125 0.6957; neighbours 2 Li at 1.87–2.30 Å, 2 Fe at 2.03–2.08 Å
F ×8 at 0.7973 0.9058 0.0410; neighbours 2 Li at 1.87–1.95 Å, 2 Fe at 2.09 Å
F ×4 at 0.7500 0.7500 0.7668; neighbours 2 Fe at 2.07 Å, 2 Li at 2.08 Å
F ×4 at 0.2500 0.7500 0.9514; neighbours 2 Li at 2.02 Å, 2 Fe at 2.07 Å
Volume 52.9 Å³ per formula unit, formation energy −315 kcal/mol

---

LiWSbO6
Space group C2 (No. 5), 36 atoms in the conventional cell
Cell: a = 12.298 Å, b = 7.484 Å, c = 7.139 Å, β = 125.30 °
Li ×4 at 0.2514 0.2753 0.9066; neighbours 2 O at 1.92–1.96 Å
Sb ×2 at 0.0000 0.4958 0.5000; neighbours 6 O at 1.95–1.97 Å
Sb ×2 at 0.5000 0.0127 0.0000; neighbours 6 O at 1.94–1.98 Å
W ×4 at 0.2377 0.2172 0.4787; neighbours 6 O at 1.75–2.24 Å
O ×4 at 0.1326 0.3125 0.5803; neighbours 1 Li at 1.92 Å, 1 Sb at 1.95 Å, 1 W at 1.95 Å
O ×4 at 0.4189 0.0000 0.1692; neighbours 2 Sb at 1.96 Å
O ×4 at 0.3744 0.1862 0.4449; neighbours 1 W at 1.85 Å, 1 Sb at 1.97 Å
O ×4 at 0.3644 0.1913 0.8126; neighbours 1 Sb at 1.94 Å, 1 Li at 1.96 Å, 1 W at 1.96 Å
O ×4 at 0.1229 0.3170 0.1942; neighbours 1 W at 1.83 Å, 1 Sb at 1.98 Å
O ×4 at 0.1823 0.9962 0.4291; neighbours 2 W at 1.75–2.24 Å
Volume 134.1 Å³ per formula unit, formation energy −409 kcal/mol